## Relaxed crystal structures (calculated, from a machine-learned potential, ±0.03 eV/atom)

### Lu2TiO5
Space group Pnma (No. 62), 32 atoms in the conventional cell
Cell: a = 10.127 Å, b = 3.611 Å, c = 11.108 Å
Lu ×4 at 0.1208 0.7500 0.7749; neighbours 7 O at 2.23–2.32 Å
Lu ×4 at 0.1358 0.7500 0.4436; neighbours 7 O at 2.25–2.31 Å
Ti ×4 at 0.1693 0.7500 0.1167; neighbours 5 O at 1.77–1.93 Å
O ×4 at 0.0050 0.2500 0.3940; neighbours 4 Lu at 2.27–2.31 Å
O ×4 at 0.9991 0.7500 0.1519; neighbours 1 Ti at 1.77 Å, 2 Lu at 2.32 Å
O ×4 at 0.2250 0.7500 0.9539; neighbours 1 Ti at 1.89 Å, 3 Lu at 2.25–2.29 Å
O ×4 at 0.2355 0.2500 0.1142; neighbours 2 Ti at 1.93 Å, 2 Lu at 2.30 Å
O ×4 at 0.2493 0.2500 0.7702; neighbours 1 Ti at 1.89 Å, 3 Lu at 2.23–2.25 Å
Volume 101.5 Å³ per formula unit, formation energy -3.753 eV/atom

### Lu2TiO5
Space group C2/c (No. 15), 32 atoms in the conventional cell
Cell: a = 11.428 Å, b = 5.181 Å, c = 7.370 Å, β = 114.02 °
Lu ×8 at 0.6392 0.9894 0.7559; neighbours 6 O at 2.12–2.50 Å
Ti ×4 at 0.5000 0.5000 0.5000; neighbours 6 O at 1.93–2.04 Å
O ×8 at 0.5732 0.1814 0.9582; neighbours 1 Ti at 1.93 Å, 3 Lu at 2.17–2.50 Å
O ×8 at 0.6702 0.3508 0.6406; neighbours 1 Ti at 1.95 Å, 2 Lu at 2.12–2.14 Å
O ×4 at 0.0000 0.1691 0.7500; neighbours 2 Ti at 2.04 Å, 2 Lu at 2.29 Å
Volume 99.6 Å³ per formula unit, formation energy -3.680 eV/atom

### Lu10Ti6O27
Space group Cm (No. 8), 86 atoms in the conventional cell
Cell: a = 12.594 Å, b = 7.105 Å, c = 12.253 Å, β = 110.52 °
Lu ×2 at 0.7399 0.0000 0.2715; neighbours 7 O at 2.12–2.36 Å
Lu ×2 at 0.4844 0.0000 0.9939; neighbours 8 O at 2.18–3.02 Å
Lu ×2 at 0.7550 0.5000 0.2375; neighbours 7 O at 2.08–2.98 Å
Lu ×2 at 0.0196 0.0000 0.9906; neighbours 6 O at 2.08–2.30 Å
Lu ×4 at 0.9937 0.7442 0.2529; neighbours 7 O at 2.17–2.58 Å
Lu ×2 at 0.2516 0.5000 0.7692; neighbours 7 O at 2.15–2.49 Å
Lu ×4 at 0.9801 0.2520 0.7360; neighbours 7 O at 2.17–2.53 Å
Lu ×2 at 0.9855 0.5000 0.5051; neighbours 7 O at 2.15–2.37 Å
Ti ×4 at 0.7496 0.7608 0.0077; neighbours 6 O at 1.85–2.20 Å
Ti ×4 at 0.2386 0.7553 0.4934; neighbours 6 O at 1.85–2.16 Å
Ti ×2 at 0.2532 0.0000 0.7533; neighbours 6 O at 1.83–2.20 Å
Ti ×2 at 0.9977 0.0000 0.5058; neighbours 6 O at 1.90–2.11 Å
O ×2 at 0.7121 0.5000 0.0460; neighbours 2 Ti at 2.01 Å, 2 Lu at 2.22–2.28 Å
O ×4 at 0.6787 0.2916 0.3136; neighbours 1 Ti at 2.08 Å, 3 Lu at 2.15–2.33 Å
O ×4 at 0.9352 0.7770 0.0602; neighbours 1 Ti at 2.20 Å, 3 Lu at 2.23–2.30 Å
O ×2 at 0.0615 0.5000 0.1837; neighbours 4 Lu at 2.12–2.23 Å
O ×4 at 0.0871 0.2348 0.4766; neighbours 2 Ti at 1.85–2.11 Å, 2 Lu at 2.37–2.58 Å
O ×4 at 0.2608 0.1845 0.8604; neighbours 2 Ti at 1.83–1.94 Å, 2 Lu at 2.49–3.02 Å
O ×2 at 0.7348 0.0000 0.4516; neighbours 2 Ti at 1.88 Å, 1 Lu at 2.23 Å
O ×2 at 0.9398 0.0000 0.3398; neighbours 1 Ti at 1.91 Å, 3 Lu at 2.32–2.36 Å
O ×4 at 0.9179 0.2047 0.5401; neighbours 2 Ti at 1.90–2.16 Å, 2 Lu at 2.27–2.36 Å
O ×4 at 0.7923 0.2133 0.1693; neighbours 1 Ti at 1.87 Å, 3 Lu at 2.21–2.40 Å
O ×2 at 0.0702 0.5000 0.6909; neighbours 4 Lu at 2.15–2.27 Å
O ×2 at 0.9308 0.5000 0.3182; neighbours 4 Lu at 2.08–2.17 Å
O ×4 at 0.0863 0.7211 0.9432; neighbours 1 Ti at 1.93 Å, 3 Lu at 2.25–2.43 Å
O ×2 at 0.0904 0.0000 0.6766; neighbours 2 Ti at 1.93–2.01 Å, 2 Lu at 2.53 Å
O ×2 at 0.9166 0.5000 0.7970; neighbours 1 Ti at 1.94 Å, 3 Lu at 2.17–2.26 Å
O ×2 at 0.8025 0.5000 0.4932; neighbours 2 Ti at 1.92 Å, 2 Lu at 2.26–2.98 Å
O ×4 at 0.2801 0.2509 0.6603; neighbours 2 Ti at 1.93–2.20 Å, 2 Lu at 2.32–2.36 Å
O ×2 at 0.9349 0.0000 0.8115; neighbours 4 Lu at 2.08–2.18 Å
O ×2 at 0.2562 0.5000 0.9499; neighbours 2 Ti at 1.85 Å, 1 Lu at 2.19 Å
Volume 513.4 Å³ per formula unit, formation energy -3.643 eV/atom